Isostructural LIr3B2, L = Nd, Sm, Gd, Tb, Dy, Ho, Tm, Yb and Lu, P6/mmm (No. 191) (computed, ±0.05 eV/atom)

compound  a (Å)  c (Å)  volume per formula unit (Å³)  shortest distance from L (Å)  energy of formation (eV/atom)
NdIr3B2   5.491  3.093  80.8                          3.09                          −0.639
SmIr3B2   5.482  3.077  80.1                          3.08                          −0.653
GdIr3B2   5.453  3.098  79.8                          3.10                          −0.643
TbIr3B2   5.434  3.107  79.4                          3.11                          −0.654
DyIr3B2   5.429  3.102  79.2                          3.10                          −0.663
HoIr3B2   5.422  3.102  79.0                          3.10                          −0.661
TmIr3B2   5.415  3.093  78.6                          3.09                          −0.654
YbIr3B2   5.536  2.954  78.4                          2.95                          −0.541
LuIr3B2   5.392  3.104  78.1                          3.10                          −0.639


Isostructural Mg2LIr5B2, L = Ti, Cr, Mn, Fe and Co, P4/mbm (No. 127) (±0.05 eV per atom)

compound    a (Å)  c (Å)  L–Ir distance (Å)  energy of formation (eV per formula unit)
Mg2TiIr5B2  9.431  2.937  2.60               −5.40
Mg2CrIr5B2  9.392  2.894  2.57               −3.64
Mg2MnIr5B2  9.374  2.913  2.58               −4.11
Mg2FeIr5B2  9.350  2.905  2.56               −3.81
Mg2CoIr5B2  9.337  2.891  2.55               −3.36


Isostructural Ba2EIrO6, E = Sc, Y and La, Fm-3m (No. 225) (±3 kJ/mol per atom)

compound: Ba2ScIrO6, Ba2YIrO6, Ba2LaIrO6
a (Å): 8.108, 8.319, 8.547
volume per formula unit (Å³): 133.3, 143.9, 156.1
energy of formation (kJ/mol): -2583, -2568, -2444


Relaxed crystal structures (±0.05 eV per atom)

Ba4Ir3O10
Space group Cmce (No. 64), 68 atoms in the conventional cell
Cell: a = 5.746 Å, b = 13.182 Å, c = 13.179 Å
Ba ×8; neighbours 10 O at 2.71–2.98 Å
Ba ×8; neighbours 10 O at 2.54–2.92 Å
Ir ×4; neighbours 6 O at 2.03 Å, 2 Ir at 2.54 Å
Ir ×8; neighbours 6 O at 1.97–2.11 Å, 1 Ir at 2.54 Å
O ×8; neighbours 2 Ir at 1.97 Å, 4 Ba at 2.83–2.98 Å
O ×8; neighbours 1 Ir at 1.97 Å, 4 Ba at 2.54–2.93 Å
O ×16; neighbours 2 Ir at 2.03 Å, 4 Ba at 2.72–2.94 Å
O ×8; neighbours 2 Ir at 2.03–2.11 Å, 4 Ba at 2.71–2.88 Å
Volume 249.6 Å³ per formula unit, formation energy -33.56 eV per formula unit

Pr3AlN
Space group R3m (No. 160), 15 atoms in the conventional cell
Cell: a = 8.309 Å, c = 10.660 Å
Pr ×9; neighbours 1 N at 2.25 Å
Al ×3; neighbours 1 N at 2.00 Å
N ×3; neighbours 1 Al at 2.00 Å, 3 Pr at 2.25 Å
Volume 212.5 Å³ per formula unit, formation energy 0.37 eV per formula unit

Sc2H14N2S4O21
Space group P1 (No. 1), 43 atoms in the conventional cell
Cell: a = 5.027 Å, b = 8.835 Å, c = 10.181 Å, α = 99.83 °, β = 104.14 °, γ = 90.53 °
Sc ×1; neighbours 6 O at 2.02–2.14 Å
Sc ×1; neighbours 6 O at 2.03–2.13 Å
H ×1; neighbours 1 O at 0.97 Å
H ×1; neighbours 1 N at 1.03 Å
H ×1; neighbours 1 O at 0.98 Å
H ×1; neighbours 1 O at 0.97 Å
H ×1; neighbours 1 N at 1.03 Å
H ×1; neighbours 1 O at 0.97 Å
H ×1; neighbours 1 N at 1.03 Å
H ×1; neighbours 1 N at 1.03 Å
H ×1; neighbours 1 O at 0.97 Å
H ×1; neighbours 1 N at 1.03 Å
H ×1; neighbours 1 O at 1.00 Å
H ×1; neighbours 1 O at 0.98 Å
H ×1; neighbours 1 N at 1.03 Å
H ×1; neighbours 1 O at 0.97 Å
S ×1; neighbours 4 O at 1.45–1.49 Å
S ×1; neighbours 4 O at 1.44–1.49 Å
S ×1; neighbours 4 O at 1.44–1.48 Å
S ×1; neighbours 4 O at 1.46–1.49 Å
N ×1; neighbours 3 H at 1.03 Å, 1 O at 1.40 Å
N ×1; neighbours 3 H at 1.03 Å, 1 O at 1.40 Å
O ×1; neighbours 1 S at 1.47 Å
O ×1; neighbours 1 S at 1.45 Å
O ×1; neighbours 1 S at 1.48 Å, 1 Sc at 2.02 Å
O ×1; neighbours 1 S at 1.44 Å
O ×1; neighbours 1 S at 1.48 Å, 1 Sc at 2.11 Å
O ×1; neighbours 1 S at 1.49 Å, 1 Sc at 2.10 Å
O ×1; neighbours 1 S at 1.49 Å, 1 Sc at 2.08 Å
O ×1; neighbours 1 S at 1.47 Å, 1 Sc at 2.06 Å
O ×1; neighbours 1 H at 1.00 Å, 1 N at 1.40 Å
O ×1; neighbours 2 H at 0.97 Å, 1 Sc at 2.14 Å
O ×1; neighbours 2 H at 0.97 Å, 1 Sc at 2.13 Å
O ×1; neighbours 1 H at 0.97 Å, 1 N at 1.40 Å
O ×1; neighbours 1 S at 1.47 Å, 1 Sc at 2.03 Å
O ×1; neighbours 1 S at 1.49 Å, 1 Sc at 2.06 Å
O ×1; neighbours 1 S at 1.48 Å, 1 Sc at 2.07 Å
O ×1; neighbours 1 S at 1.48 Å, 1 Sc at 2.11 Å
O ×1; neighbours 1 S at 1.44 Å
O ×1; neighbours 1 S at 1.48 Å, 1 Sc at 2.03 Å
O ×1; neighbours 1 S at 1.46 Å
O ×1; neighbours 2 H at 0.97 Å
O ×1; neighbours 1 S at 1.46 Å
Volume 431.4 Å³ per formula unit, formation energy -64.26 eV per formula unit

Mo12H13PO40
Space group P1 (No. 1), 132 atoms in the conventional cell
Cell: a = 11.738 Å, b = 12.832 Å, c = 14.276 Å, α = 69.46 °, β = 69.10 °, γ = 66.86 °
Mo: neighbours 6 O at 1.66–2.53 Å
P: neighbours 4 O at 1.53–1.55 Å
H: neighbours 0 to 1 O at 0.98 Å, 0 to 1 H at 0.74 Å
O: neighbours 1 to 3 Mo at 1.66–2.53 Å, 0 to 1 H at 0.98 Å, 0 to 1 P at 1.53–1.55 Å
Volume 895.5 Å³ per formula unit, formation energy -103.69 eV per formula unit


Ba4Ir3O10 polymorphs (±7 meV/atom)

a) Cmce, 249.6 Å³ per formula unit, relative energy 1 meV/atom
   Ba: 10 O at 2.54–2.98 Å
   Ir: 6 O at 1.97–2.11 Å, 1 to 2 Ir at 2.54 Å
   O: 1 to 2 Ir at 1.97–2.11 Å, 4 Ba at 2.54–2.98 Å
b) P2_1/c, 250.7 Å³ per formula unit, relative energy 0 meV/atom
   Ba: 10 to 11 O at 2.57–3.49 Å
   Ir: 6 O at 1.95–2.11 Å, 1 to 2 Ir at 2.55 Å
   O: 1 to 2 Ir at 1.95–2.11 Å, 4 to 5 Ba at 2.57–3.49 Å


Relaxed crystal structures (±0.05 eV per atom)

### NaBa3IrO6
Space group R-3c (No. 167), 66 atoms in the conventional cell
Cell: a = 10.080 Å, c = 11.851 Å
Ba ×18; neighbours 8 O at 2.67–2.87 Å
Na ×6; neighbours 6 O at 2.41 Å
Ir ×6; neighbours 6 O at 2.00 Å
O ×36; neighbours 1 Ir at 2.00 Å, 1 Na at 2.41 Å, 4 Ba at 2.67–2.87 Å
Volume 173.9 Å³ per formula unit, formation energy -25.06 eV per formula unit
Same arrangement of atoms: Sr3EuRhO6, Sr3CdPtO6, NaBa3RuO6, NaSr3NbO6

### Ca3Co2Si4O14
Space group Cm (No. 8), 46 atoms in the conventional cell
Cell: a = 11.044 Å, b = 10.914 Å, c = 5.061 Å, β = 91.70 °
Ca ×4; neighbours 8 O at 2.35–2.89 Å
Ca ×2; neighbours 8 O at 2.42–2.59 Å
Co ×4; neighbours 4 O at 1.81–1.87 Å
Si ×2; neighbours 4 O at 1.58–1.68 Å
Si ×4; neighbours 4 O at 1.58–1.66 Å
Si ×2; neighbours 4 O at 1.58–1.65 Å
O ×4; neighbours 1 Si at 1.62 Å, 1 Co at 1.81 Å, 1 Ca at 2.74 Å
O ×4; neighbours 1 Si at 1.64 Å, 1 Co at 1.87 Å, 2 Ca at 2.53–2.71 Å
O ×4; neighbours 1 Si at 1.63 Å, 1 Co at 1.84 Å, 1 Ca at 2.40 Å
O ×4; neighbours 1 Si at 1.66 Å, 1 Co at 1.87 Å, 2 Ca at 2.44–2.59 Å
O ×2; neighbours 1 Si at 1.58 Å, 2 Ca at 2.38 Å
O ×4; neighbours 1 Si at 1.58 Å, 2 Ca at 2.35–2.43 Å
O ×2; neighbours 2 Si at 1.64 Å, 1 Ca at 2.51 Å
O ×2; neighbours 2 Si at 1.65–1.68 Å, 2 Ca at 2.44 Å
O ×2; neighbours 1 Si at 1.58 Å, 3 Ca at 2.42–2.89 Å
Volume 304.8 Å³ per formula unit, formation energy -64.75 eV per formula unit

### Nd6Fe13Hg
Space group I4/mcm (No. 140), 80 atoms in the conventional cell
Cell: a = 8.040 Å, c = 22.842 Å
Nd ×16; neighbours 4 Fe at 2.93–3.29 Å, 2 Hg at 3.32 Å, 10 Nd at 3.45–4.26 Å
Nd ×8; neighbours 12 Fe at 3.03–3.24 Å, 1 Hg at 3.24 Å, 5 Nd at 3.52–4.94 Å
Fe ×16; neighbours 9 Fe at 2.45–2.75 Å, 3 Nd at 2.93–3.15 Å
Fe ×16; neighbours 11 Fe at 2.41–3.52 Å, 2 Nd at 3.03 Å
Fe ×16; neighbours 7 Fe at 2.50–2.65 Å, 5 Nd at 3.09–3.29 Å
Fe ×4; neighbours 12 Fe at 2.41–2.56 Å
Hg ×4; neighbours 10 Nd at 3.24–3.32 Å
Volume 369.1 Å³ per formula unit, formation energy -1.14 eV per formula unit
Same arrangement of atoms: Sm6Fe13Tl, Nd6Fe13As, Sm6Fe13Bi, Pr6Fe13Bi


Ba3CaIr2O9 polymorphs (±10 kJ/mol)

1) P-3m1, 207.5 Å³ per formula unit, energy above the lowest 4.8 kJ/mol
   Ba: 12 O at 2.87–2.95 Å
   Ca: 6 O at 2.23 Å
   Ir: 6 O at 1.91–2.02 Å
   O: 1 to 2 Ir at 1.91–2.02 Å, 0 to 1 Ca at 2.23 Å, 4 Ba at 2.87–2.95 Å

2) C2/c, 216.3 Å³ per formula unit, energy above the lowest 0.0 kJ/mol
   Ba: 12 O at 2.89–3.07 Å
   Ca: 6 O at 2.22 Å
   Ir: 6 O at 1.91–2.03 Å, 1 Ir at 2.52 Å
   O: 1 to 2 Ir at 1.91–2.03 Å, 0 to 1 Ca at 2.22 Å, 4 Ba at 2.89–3.07 Å